# Relaxed crystal structure (calculated, ±0.03 eV/atom)

KEuV4O12
Space group Cm (No. 8), 36 atoms in the conventional cell
Cell: a = 10.163 Å, b = 6.530 Å, c = 7.617 Å, β = 91.73 °
K ×2 at 0.5280 0.5000 0.9912
Eu ×2 at 0.0635 0.5000 0.4984
V ×4 at 0.7952 0.7483 0.2257
V ×4 at 0.7859 0.7442 0.7209
O ×4 at 0.9483 0.7331 0.3077
O ×4 at 0.9465 0.2683 0.6948
O ×2 at 0.2167 0.5000 0.2717
O ×2 at 0.7171 0.5000 0.2297
O ×2 at 0.7298 0.5000 0.7996
O ×2 at 0.2124 0.5000 0.7551
O ×4 at 0.8125 0.7789 0.0125
O ×4 at 0.2218 0.2290 0.5153
Volume 252.7 Å³ per formula unit, formation energy -2.513 eV/atom